## Relaxed crystal structures (computed, machine-learned potential, ±1.5 kcal/mol per atom)

Ac2CuSn
Space group Fm-3m (No. 225), 16 atoms in the conventional cell
Cell: a = 7.870 Å
Ac ×8 at 0.2500 0.7500 0.7500; neighbours 4 Sn at 3.41 Å, 4 Cu at 3.41 Å, 6 Ac at 3.94 Å
Cu ×4 at 0.5000 0.0000 0.5000; neighbours 8 Ac at 3.41 Å
Sn ×4 at 0.0000 0.0000 0.5000; neighbours 8 Ac at 3.41 Å
Volume 121.9 Å³ per formula unit, formation energy -39 kcal/mol

RbFe2As2
Space group I4/mmm (No. 139), 10 atoms in the conventional cell
Cell: a = 3.825 Å, c = 14.379 Å
Rb ×2 at 0.5000 0.5000 0.5000; neighbours 8 As at 3.47 Å, 8 Rb at 3.82–5.41 Å, 8 Fe at 4.07 Å
Fe ×4 at 0.0000 0.5000 0.2500; neighbours 4 As at 2.38 Å, 4 Fe at 2.70 Å, 4 Rb at 4.07 Å
As ×4 at 0.0000 0.0000 0.3486; neighbours 4 Fe at 2.38 Å, 4 Rb at 3.47 Å
Volume 105.2 Å³ per formula unit, formation energy -34 kcal/mol

YBr3O10
Space group P-1 (No. 2), 28 atoms in the conventional cell
Cell: a = 7.086 Å, b = 8.881 Å, c = 9.673 Å, α = 70.73 °, β = 68.57 °, γ = 66.73 °
Y ×2 at 0.1595 0.2801 0.5546; neighbours 7 O at 2.22–2.82 Å
Br ×2 at 0.0658 0.5601 0.7677; neighbours 1 O at 1.82 Å
Br ×2 at 0.7197 0.1245 0.5346; neighbours 2 O at 1.72 Å
Br ×2 at 0.3978 0.5716 0.2572; neighbours 2 O at 1.72 Å
O ×2 at 0.1363 0.9866 0.7828; neighbours 1 O at 1.28 Å, 1 Y at 2.82 Å
O ×2 at 0.3850 0.3706 0.3345; neighbours 1 Br at 1.72 Å, 1 Y at 2.27 Å
O ×2 at 0.4561 0.1480 0.6309; neighbours 1 Br at 1.72 Å, 1 Y at 2.22 Å
O ×2 at 0.9080 0.4523 0.4224; neighbours 1 Br at 1.82 Å, 2 Y at 2.30–2.32 Å
O ×2 at 0.8557 0.2950 0.7447; neighbours 1 Br at 1.72 Å, 1 Y at 2.25 Å
O ×2 at 0.1634 0.0887 0.4495; neighbours 1 Br at 1.72 Å, 1 Y at 2.24 Å
O ×2 at 0.7419 0.8272 0.0026; neighbours 1 O at 1.21 Å
O ×2 at 0.7287 0.2398 0.0678; neighbours 1 O at 1.25 Å
O ×2 at 0.2917 0.8946 0.8412; neighbours 2 O at 1.25–1.28 Å
O ×2 at 0.3050 0.0748 0.1095; neighbours 1 O at 1.21 Å
Volume 254.0 Å³ per formula unit, formation energy -160 kcal/mol